Relaxed crystal structure (computed, ±0.05 eV/atom)

### ZrNiGe
Space group Pnma (No. 62), 12 atoms in the conventional cell
Cell: a = 6.541 Å, b = 3.863 Å, c = 7.339 Å
Zr ×4 at 0.5178 0.2500 0.6890; neighbours 6 Ge at 2.74–3.53 Å, 6 Ni at 2.85–3.09 Å, 6 Zr at 3.39–3.86 Å
Ni ×4 at 0.6413 0.2500 0.0626; neighbours 4 Ge at 2.40–2.51 Å, 2 Ni at 2.83 Å, 6 Zr at 2.85–3.09 Å
Ge ×4 at 0.2681 0.2500 0.1148; neighbours 4 Ni at 2.40–2.51 Å, 6 Zr at 2.74–3.53 Å
Volume 46.4 Å³ per formula unit, formation energy -0.886 eV/atom